Relaxed crystal structures (calculated, ±1.2 kcal/mol per atom)

Na6MgMo2N2O6
Space group Pm (No. 6), 17 atoms in the conventional cell
Cell: a = 5.675 Å, b = 6.771 Å, c = 6.506 Å, β = 90.32 °
Na ×1 at 0.5378 0.5000 0.8345; neighbours 1 N at 2.39 Å, 3 O at 2.51–2.60 Å
Na ×2 at 0.4776 0.2339 0.3268; neighbours 3 O at 2.29–2.38 Å, 1 N at 2.36 Å
Na ×2 at 0.0347 0.6943 0.7109; neighbours 3 O at 2.17–2.39 Å, 1 N at 2.24 Å
Na ×1 at 0.9937 0.0000 0.0745; neighbours 1 N at 2.40 Å, 3 O at 2.41–2.53 Å
Mg ×1 at 0.9049 0.0000 0.5146; neighbours 4 O at 1.99–2.26 Å, 1 N at 2.16 Å
Mo ×1 at 0.4866 0.0000 0.8109; neighbours 1 N at 1.78 Å, 3 O at 1.85–2.04 Å
Mo ×1 at 0.9830 0.5000 0.2155; neighbours 1 N at 1.70 Å, 3 O at 1.82–1.88 Å
N ×1 at 0.6855 0.5000 0.1788; neighbours 1 Mo at 1.70 Å, 3 Na at 2.36–2.39 Å
N ×1 at 0.1814 0.0000 0.7451; neighbours 1 Mo at 1.78 Å, 1 Mg at 2.16 Å, 3 Na at 2.24–2.40 Å
O ×2 at 0.6743 0.8105 0.6323; neighbours 1 Mg at 1.99 Å, 1 Mo at 2.04 Å, 3 Na at 2.25–2.60 Å
O ×2 at 0.0606 0.7394 0.3468; neighbours 1 Mo at 1.88 Å, 1 Mg at 2.26 Å, 3 Na at 2.38–2.53 Å
O ×1 at 0.1228 0.5000 0.9651; neighbours 1 Mo at 1.82 Å, 3 Na at 2.17–2.51 Å
O ×1 at 0.5693 0.0000 0.0857; neighbours 1 Mo at 1.85 Å, 3 Na at 2.29–2.41 Å
Volume 250.0 Å³ per formula unit, formation energy −573 kcal/mol

Na8MgMo2N4O4
Space group P1 (No. 1), 19 atoms in the conventional cell
Cell: a = 5.920 Å, b = 5.935 Å, c = 9.175 Å, α = 74.55 °, β = 89.52 °, γ = 68.37 °
Na ×1 at 0.2679 0.9010 0.9691; neighbours 3 O at 2.21–2.38 Å
Na ×1 at 0.7488 0.2387 0.0562; neighbours 4 O at 2.35–2.96 Å
Na ×1 at 0.2296 0.9039 0.5850; neighbours 1 O at 2.37 Å, 4 N at 2.44–2.98 Å
Na ×1 at 0.7383 0.9240 0.3925; neighbours 1 O at 2.41 Å, 4 N at 2.42–2.72 Å
Na ×1 at 0.1698 0.4792 0.4620; neighbours 4 N at 2.41–2.65 Å, 1 O at 2.88 Å
Na ×1 at 0.7787 0.3718 0.7138; neighbours 2 N at 2.37–2.46 Å, 2 O at 2.39 Å
Na ×1 at 0.2793 0.4483 0.8357; neighbours 2 O at 2.18–2.37 Å, 1 N at 2.37 Å
Na ×1 at 0.0057 0.6243 0.1101; neighbours 3 O at 2.32–2.60 Å, 1 N at 2.80 Å
Mg ×1 at 0.6049 0.4143 0.3613; neighbours 1 O at 1.96 Å, 3 N at 2.03–2.29 Å
Mo ×1 at 0.2237 0.0975 0.2565; neighbours 2 N at 1.82 Å, 2 O at 2.02–2.05 Å
Mo ×1 at 0.7189 0.8836 0.7342; neighbours 2 N at 1.78 Å, 2 O at 1.88–1.91 Å
N ×1 at 0.9471 0.6872 0.6450; neighbours 1 Mo at 1.78 Å, 5 Na at 2.37–2.44 Å
N ×1 at 0.4152 0.7755 0.3651; neighbours 1 Mo at 1.83 Å, 1 Mg at 2.03 Å, 3 Na at 2.42–2.65 Å
N ×1 at 0.5576 0.1794 0.5937; neighbours 1 Mo at 1.80 Å, 1 Mg at 2.29 Å, 4 Na at 2.41–2.98 Å
N ×1 at 0.9753 0.2475 0.3590; neighbours 1 Mo at 1.82 Å, 1 Mg at 2.05 Å, 4 Na at 2.45–2.80 Å
O ×1 at 0.4414 0.3027 0.2255; neighbours 1 Mg at 1.96 Å, 1 Mo at 2.05 Å, 4 Na at 2.37–2.88 Å
O ×1 at 0.8654 0.9610 0.8849; neighbours 1 Mo at 1.88 Å, 4 Na at 2.36–2.49 Å
O ×1 at 0.5106 0.7063 0.8056; neighbours 1 Mo at 1.91 Å, 5 Na at 2.31–2.96 Å
O ×1 at 0.1365 0.2600 0.0307; neighbours 1 Mo at 2.02 Å, 4 Na at 2.18–2.35 Å
Volume 287.4 Å³ per formula unit, formation energy −444 kcal/mol

Na6MgMo2N2O6
Space group P1 (No. 1), 17 atoms in the conventional cell
Cell: a = 6.068 Å, b = 6.111 Å, c = 6.939 Å, α = 91.24 °, β = 91.34 °, γ = 95.63 °
Na ×1 at 0.1025 0.5121 0.9573; neighbours 3 O at 2.29–2.31 Å, 1 N at 2.32 Å
Na ×1 at 0.6281 0.6114 0.2638; neighbours 1 N at 2.23 Å, 3 O at 2.28–2.55 Å
Na ×1 at 0.5984 0.6377 0.7191; neighbours 2 N at 2.26–3.07 Å, 3 O at 2.26–2.56 Å
Na ×1 at 0.3388 0.0321 0.7958; neighbours 3 O at 2.26–2.33 Å, 1 N at 2.40 Å
Na ×1 at 0.9712 0.8934 0.5480; neighbours 4 O at 2.34–2.58 Å, 1 N at 2.92 Å
Na ×1 at 0.3233 0.0047 0.2311; neighbours 3 O at 2.27–2.40 Å, 1 N at 2.43 Å
Mg ×1 at 0.6673 0.2100 0.5118; neighbours 3 O at 1.96–1.98 Å, 1 N at 2.12 Å
Mo ×1 at 0.1699 0.4792 0.4698; neighbours 1 N at 1.79 Å, 3 O at 1.82–2.00 Å
Mo ×1 at 0.8144 0.9958 0.0161; neighbours 1 N at 1.72 Å, 3 O at 1.85–1.99 Å
N ×1 at 0.8006 0.7137 0.9944; neighbours 1 Mo at 1.72 Å, 3 Na at 2.23–2.32 Å
N ×1 at 0.3245 0.2492 0.5126; neighbours 1 Mo at 1.79 Å, 1 Mg at 2.12 Å, 4 Na at 2.40–3.07 Å
O ×1 at 0.2337 0.6797 0.6814; neighbours 1 Mo at 1.90 Å, 4 Na at 2.26–2.34 Å
O ×1 at 0.7182 0.0502 0.7472; neighbours 1 Mg at 1.96 Å, 1 Mo at 1.99 Å, 3 Na at 2.33–2.56 Å
O ×1 at 0.7181 0.0283 0.2813; neighbours 1 Mo at 1.96 Å, 1 Mg at 1.98 Å, 3 Na at 2.40–2.58 Å
O ×1 at 0.2532 0.6291 0.2553; neighbours 1 Mo at 1.82 Å, 3 Na at 2.29–2.31 Å
O ×1 at 0.0964 0.1428 0.0103; neighbours 1 Mo at 1.85 Å, 3 Na at 2.26–2.29 Å
O ×1 at 0.8457 0.4944 0.5049; neighbours 1 Mg at 1.96 Å, 1 Mo at 2.00 Å, 3 Na at 2.28–2.49 Å
Volume 255.9 Å³ per formula unit, formation energy −581 kcal/mol

NaMg6Mo
Space group Cmmm (No. 65), 16 atoms in the conventional cell
Cell: a = 8.831 Å, b = 8.861 Å, c = 4.347 Å
Na ×2 at 0.0000 0.0000 0.0000; neighbours 12 Mg at 3.13–3.25 Å
Mg ×4 at 0.2500 0.7500 0.0000; neighbours 8 Mg at 3.10 Å, 2 Na at 3.13 Å, 2 Mo at 3.13 Å
Mg ×4 at 0.2286 0.5000 0.5000; neighbours 8 Mg at 2.86–3.40 Å, 2 Mo at 2.97 Å, 2 Na at 3.24 Å
Mg ×4 at 0.0000 0.7281 0.5000; neighbours 8 Mg at 2.86–3.40 Å, 2 Mo at 2.97 Å, 2 Na at 3.25 Å
Mo ×2 at 0.0000 0.5000 0.0000; neighbours 12 Mg at 2.97–3.13 Å
Volume 170.1 Å³ per formula unit, formation energy 42 kcal/mol

Na2Mg3Mo4O16
Space group P1 (No. 1), 75 atoms in the conventional cell
Cell: a = 9.693 Å, b = 10.230 Å, c = 12.243 Å, α = 86.72 °, β = 77.54 °, γ = 63.70 °
Na: neighbours 5 to 6 O at 2.20–2.87 Å
Mg: neighbours 5 to 6 O at 1.96–2.18 Å
Mo: neighbours 4 to 5 O at 1.70–2.72 Å
O: neighbours 1 to 2 Mo at 1.70–2.72 Å, 0 to 2 Na at 2.20–2.87 Å, 0 to 2 Mg at 1.96–2.18 Å
Volume 353.9 Å³ per formula unit, formation energy −1367 kcal/mol

Na4MgMo4O10
Space group P1 (No. 1), 19 atoms in the conventional cell
Cell: a = 5.691 Å, b = 6.087 Å, c = 7.318 Å, α = 111.47 °, β = 111.08 °, γ = 93.76 °
Na ×1 at 0.4259 0.9727 0.5790; neighbours 6 O at 2.28–2.58 Å
Na ×1 at 0.9468 0.0510 0.4504; neighbours 7 O at 2.14–2.99 Å
Na ×1 at 0.8044 0.3585 0.7945; neighbours 7 O at 2.16–2.89 Å
Na ×1 at 0.0456 0.6379 0.1737; neighbours 7 O at 2.17–2.86 Å
Mg ×1 at 0.4613 0.0343 0.1059; neighbours 6 O at 2.03–2.24 Å
Mo ×1 at 0.9085 0.9797 0.9752; neighbours 6 O at 1.96–2.21 Å, 1 Mo at 2.67 Å
Mo ×1 at 0.4296 0.4884 0.9922; neighbours 6 O at 2.02–2.25 Å
Mo ×1 at 0.8432 0.6506 0.5903; neighbours 5 O at 1.92–2.19 Å, 2 Mo at 2.67 Å
Mo ×1 at 0.3530 0.4077 0.4236; neighbours 6 O at 1.96–2.22 Å, 1 Mo at 2.67 Å
O ×1 at 0.6549 0.2066 0.9932; neighbours 1 Mg at 2.03 Å, 2 Mo at 2.07–2.21 Å, 3 Na at 2.34–2.86 Å
O ×1 at 0.6897 0.7876 0.0537; neighbours 2 Mo at 2.02–2.07 Å, 1 Mg at 2.07 Å, 3 Na at 2.29–2.89 Å
O ×1 at 0.2027 0.2749 0.0680; neighbours 3 Mo at 2.10–2.22 Å, 1 Mg at 2.16 Å, 2 Na at 2.41–2.65 Å
O ×1 at 0.1363 0.7040 0.9043; neighbours 3 Mo at 2.19–2.25 Å, 1 Mg at 2.24 Å, 2 Na at 2.37–2.41 Å
O ×1 at 0.8619 0.9938 0.7010; neighbours 2 Mo at 1.92–1.96 Å, 3 Na at 2.16–2.29 Å
O ×1 at 0.1954 0.0447 0.2713; neighbours 2 Mo at 2.04–2.06 Å, 3 Na at 2.24–2.38 Å, 1 Mg at 2.24 Å
O ×1 at 0.3616 0.3569 0.6770; neighbours 2 Mo at 1.97–2.02 Å, 3 Na at 2.28–2.48 Å
O ×1 at 0.5234 0.6459 0.3422; neighbours 3 Mo at 2.05–2.22 Å, 3 Na at 2.36–2.99 Å
O ×1 at 0.1213 0.6215 0.4805; neighbours 2 Mo at 1.96–2.01 Å, 3 Na at 2.17–2.91 Å
O ×1 at 0.6828 0.2832 0.4241; neighbours 2 Mo at 2.06 Å, 1 Mg at 2.09 Å, 2 Na at 2.14–2.40 Å
Volume 214.4 Å³ per formula unit, formation energy −768 kcal/mol